# Crystal structure (computed, ±1.5 kcal/mol per atom)

### EuTh3
Space group Pm-3m (No. 221), 4 atoms in the conventional cell
Cell: a = 5.091 Å
Eu ×1 at 0.0000 0.0000 0.0000; neighbours 12 Th at 3.60 Å
Th ×3 at 0.0000 0.5000 0.5000; neighbours 14 Th at 3.60–5.09 Å, 4 Eu at 3.60 Å
Volume 132.0 Å³ per formula unit, formation energy 14 kcal/mol

* * *

# Crystal structures (±5 kJ/mol per atom)

### CoP3
Space group Im-3 (No. 204), 32 atoms in the conventional cell
Cell: a = 7.681 Å
Co ×8 at 0.7500 0.7500 0.2500; neighbours 6 P at 2.22 Å
P ×24 at 0.6512 0.8548 0.0000; neighbours 2 Co at 2.22 Å, 2 P at 2.23–2.32 Å
Volume 56.6 Å³ per formula unit, formation energy -203 kJ/mol

### YHo3C8
Space group P4/mmm (No. 123), 12 atoms in the conventional cell
Cell: a = 3.626 Å, c = 12.294 Å
Y ×1 at 0.5000 0.5000 0.0000; neighbours 10 C at 2.43–2.64 Å, 4 Y at 3.63 Å, 8 Ho at 4.00 Å
Ho ×2 at 0.0000 0.0000 0.7502; neighbours 10 C at 2.42–2.65 Å, 8 Ho at 3.63–4.00 Å, 4 Y at 4.00 Å
Ho ×1 at 0.5000 0.5000 0.5000; neighbours 10 C at 2.42–2.64 Å, 12 Ho at 3.63–4.00 Å
C ×2 at 0.5000 0.5000 0.8020; neighbours 1 C at 1.30 Å, 1 Y at 2.43 Å, 4 Ho at 2.64 Å
C ×2 at 0.0000 0.0000 0.5527; neighbours 1 C at 1.30 Å, 5 Ho at 2.43–2.64 Å
C ×2 at 0.5000 0.5000 0.3034; neighbours 1 C at 1.30 Å, 5 Ho at 2.42–2.65 Å
C ×2 at 0.0000 0.0000 0.0527; neighbours 1 C at 1.30 Å, 1 Ho at 2.42 Å, 4 Y at 2.64 Å
Volume 161.7 Å³ per formula unit, formation energy -415 kJ/mol

### Li3CrH12C6O18
Space group P-1 (No. 2), 80 atoms in the conventional cell
Cell: a = 8.068 Å, b = 9.172 Å, c = 11.789 Å, α = 91.30 °, β = 104.83 °, γ = 109.65 °
Li ×2 at 0.9812 0.0661 0.1111; neighbours 6 O at 1.99–2.25 Å
Li ×2 at 0.0356 0.1072 0.4047; neighbours 5 O at 1.98–2.10 Å
Li ×2 at 0.4282 0.2055 0.0781; neighbours 4 O at 1.94–1.97 Å
Cr ×2 at 0.7003 0.3334 0.7087; neighbours 6 O at 1.96–1.99 Å
H ×2 at 0.3492 0.0430 0.8869; neighbours 1 O at 0.97 Å
H ×2 at 0.8734 0.2169 0.5135; neighbours 1 O at 0.97 Å
H ×2 at 0.7035 0.1711 0.2048; neighbours 1 O at 0.98 Å
H ×2 at 0.5615 0.0329 0.2424; neighbours 1 O at 0.97 Å
H ×2 at 0.2734 0.1785 0.8699; neighbours 1 O at 0.97 Å
H ×2 at 0.7019 0.3378 0.9895; neighbours 1 O at 0.97 Å
H ×2 at 0.8351 0.4173 0.3911; neighbours 1 O at 0.97 Å
H ×2 at 0.6896 0.4543 0.4359; neighbours 1 O at 0.97 Å
H ×2 at 0.6885 0.4618 0.0773; neighbours 1 O at 0.97 Å
H ×2 at 0.4121 0.4082 0.8295; neighbours 1 O at 0.97 Å
H ×2 at 0.0444 0.3500 0.5066; neighbours 1 O at 0.98 Å
H ×2 at 0.2368 0.4058 0.7434; neighbours 1 O at 0.98 Å
C ×2 at 0.8698 0.1168 0.7351; neighbours 2 O at 1.22–1.28 Å, 1 C at 1.54 Å
C ×2 at 0.8661 0.1677 0.8598; neighbours 2 O at 1.22–1.28 Å, 1 C at 1.54 Å
C ×2 at 0.3397 0.1566 0.5964; neighbours 2 O at 1.23–1.28 Å, 1 C at 1.54 Å
C ×2 at 0.4052 0.2732 0.5110; neighbours 2 O at 1.22–1.29 Å, 1 C at 1.54 Å
C ×2 at 0.2461 0.3747 0.1911; neighbours 2 O at 1.23–1.28 Å, 1 C at 1.54 Å
C ×2 at 0.0700 0.3625 0.2252; neighbours 2 O at 1.23–1.27 Å, 1 C at 1.54 Å
O ×2 at 0.9373 0.0178 0.7244; neighbours 1 C at 1.22 Å, 2 Li at 1.98–2.13 Å
O ×2 at 0.9238 0.1018 0.9416; neighbours 1 C at 1.22 Å, 2 Li at 1.99–2.08 Å
O ×2 at 0.7985 0.1842 0.6524; neighbours 1 C at 1.28 Å, 1 Cr at 1.97 Å
O ×2 at 0.5749 0.1026 0.1823; neighbours 2 H at 0.97 Å, 1 Li at 1.96 Å
O ×2 at 0.9410 0.2370 0.2003; neighbours 1 C at 1.23 Å, 1 Li at 2.03 Å
O ×2 at 0.9393 0.2634 0.4575; neighbours 2 H at 0.97 Å, 1 Li at 2.00 Å
O ×2 at 0.2830 0.0962 0.9193; neighbours 2 H at 0.97 Å, 2 Li at 1.97–2.08 Å
O ×2 at 0.1801 0.0668 0.5672; neighbours 1 C at 1.23 Å, 2 Li at 2.03–2.08 Å
O ×2 at 0.4626 0.1626 0.6919; neighbours 1 C at 1.28 Å, 1 Cr at 1.99 Å
O ×2 at 0.7995 0.2753 0.8654; neighbours 1 C at 1.28 Å, 1 Cr at 1.98 Å
O ×2 at 0.2951 0.2744 0.4185; neighbours 1 C at 1.22 Å, 1 Li at 2.10 Å
O ×2 at 0.5761 0.3587 0.5469; neighbours 1 C at 1.29 Å, 1 Cr at 1.97 Å
O ×2 at 0.6235 0.3594 0.0320; neighbours 2 H at 0.97 Å, 1 Li at 1.94 Å
O ×2 at 0.2543 0.2592 0.1414; neighbours 1 C at 1.23 Å, 2 Li at 1.94–2.25 Å
O ×2 at 0.9259 0.5121 0.7235; neighbours 1 C at 1.27 Å, 1 Cr at 1.96 Å
O ×2 at 0.2806 0.3712 0.8192; neighbours 2 H at 0.97 Å
O ×2 at 0.7811 0.4970 0.3938; neighbours 2 H at 0.97 Å
O ×2 at 0.6302 0.4892 0.7832; neighbours 1 C at 1.28 Å, 1 Cr at 1.97 Å
Volume 394.3 Å³ per formula unit, formation energy -5490 kJ/mol

### Rb2LiS2
Space group Immm (No. 71), 10 atoms in the conventional cell
Cell: a = 4.104 Å, b = 6.593 Å, c = 9.798 Å
Rb ×4 at 0.0000 0.5000 0.1854; neighbours 6 S at 3.31–3.40 Å
Li ×2 at 0.0000 0.0000 0.0000; neighbours 4 S at 2.50 Å
S ×4 at 0.5000 0.2178 0.0000; neighbours 2 Li at 2.50 Å, 6 Rb at 3.31–3.40 Å
Volume 132.5 Å³ per formula unit, formation energy -521 kJ/mol